Relaxed crystal structures (calculated, from a machine-learned potential, ±0.05 eV per atom)

### Na3InBi2
Space group P2_1/c (No. 14), 72 atoms in the conventional cell
Cell: a = 18.681 Å, b = 9.169 Å, c = 12.526 Å, β = 98.65 °
Na ×4 at 0.4097 0.4252 0.4794; neighbours 4 Bi at 3.08–3.20 Å, 1 In at 3.54 Å, 7 Na at 3.56–3.85 Å
Na ×4 at 0.0710 0.0696 0.3073; neighbours 4 Bi at 3.09–3.18 Å, 2 In at 3.53–3.62 Å, 6 Na at 3.57–3.75 Å
Na ×4 at 0.4487 0.8256 0.4309; neighbours 5 Bi at 3.18–3.48 Å, 4 Na at 3.56–3.99 Å, 2 In at 3.59–3.76 Å
Na ×4 at 0.3883 0.3470 0.7554; neighbours 5 Bi at 3.28–3.77 Å, 5 Na at 3.61–3.96 Å, 2 In at 3.69–3.83 Å
Na ×4 at 0.2851 0.8147 0.1086; neighbours 5 Bi at 3.22–3.54 Å, 4 In at 3.51–3.76 Å, 5 Na at 3.67–4.11 Å
Na ×4 at 0.0492 0.1860 0.5828; neighbours 5 Bi at 3.30–3.64 Å, 5 Na at 3.57–4.08 Å, 2 In at 3.62–3.71 Å
Na ×4 at 0.2372 0.0676 0.6482; neighbours 4 Bi at 3.09–3.17 Å, 2 In at 3.55–3.58 Å, 6 Na at 3.62–3.90 Å
Na ×4 at 0.2187 0.3247 0.4263; neighbours 5 Bi at 3.30–3.60 Å, 6 Na at 3.62–4.13 Å, 2 In at 3.73–3.76 Å
Na ×4 at 0.8802 0.1828 0.2318; neighbours 5 Bi at 3.26–3.73 Å, 3 In at 3.47–3.80 Å, 6 Na at 3.65–4.13 Å
In ×4 at 0.0935 0.9342 0.0508; neighbours 4 Bi at 2.95–2.99 Å, 7 Na at 3.53–3.80 Å
In ×4 at 0.7487 0.4248 0.1142; neighbours 4 Bi at 2.95–3.01 Å, 7 Na at 3.47–3.76 Å
In ×4 at 0.4172 0.5623 0.2173; neighbours 4 Bi at 2.97–3.04 Å, 6 Na at 3.51–3.83 Å
Bi ×4 at 0.2957 0.6214 0.3460; neighbours 2 In at 2.97–3.03 Å, 7 Na at 3.08–3.45 Å
Bi ×4 at 0.6330 0.5974 0.9864; neighbours 2 In at 2.95–2.97 Å, 7 Na at 3.16–3.77 Å
Bi ×4 at 0.4683 0.8667 0.1695; neighbours 2 In at 2.98–3.04 Å, 7 Na at 3.12–3.44 Å
Bi ×4 at 0.7911 0.8987 0.8123; neighbours 2 In at 2.97 Å, 7 Na at 3.13–3.64 Å
Bi ×4 at 0.9573 0.8950 0.1462; neighbours 2 In at 2.96–2.99 Å, 7 Na at 3.10–3.73 Å
Bi ×4 at 0.1244 0.6281 0.0031; neighbours 2 In at 2.95–3.01 Å, 7 Na at 3.09–3.54 Å
Volume 176.8 Å³ per formula unit, formation energy -2.42 eV per formula unit

### In2Bi2O7
Space group P2_1 (No. 4), 44 atoms in the conventional cell
Cell: a = 7.936 Å, b = 5.446 Å, c = 13.825 Å, β = 98.77 °
In ×2 at 0.5767 0.7804 0.8163; neighbours 6 O at 2.04–2.27 Å
In ×2 at 0.5227 0.2590 0.6128; neighbours 6 O at 2.09–2.26 Å
In ×2 at 0.8845 0.2603 0.1794; neighbours 6 O at 2.05–2.35 Å
In ×2 at 0.9617 0.7445 0.3807; neighbours 6 O at 2.08–2.41 Å
Bi ×2 at 0.6644 0.8270 0.0501; neighbours 6 O at 2.02–2.22 Å
Bi ×2 at 0.7225 0.2611 0.4180; neighbours 8 O at 2.10–2.91 Å
Bi ×2 at 0.7972 0.7241 0.6425; neighbours 7 O at 2.09–2.47 Å
Bi ×2 at 0.8935 0.2861 0.8716; neighbours 7 O at 2.22–2.80 Å
O ×2 at 0.5365 0.0650 0.9303; neighbours 2 Bi at 2.19–2.22 Å, 1 In at 2.27 Å
O ×2 at 0.4696 0.9421 0.6882; neighbours 2 In at 2.04–2.09 Å, 1 Bi at 2.18 Å
O ×2 at 0.6434 0.0765 0.1591; neighbours 1 Bi at 2.05 Å, 2 In at 2.14 Å
O ×2 at 0.7192 0.8947 0.3703; neighbours 2 In at 2.08–2.10 Å, 1 Bi at 2.10 Å
O ×2 at 0.7097 0.6106 0.9381; neighbours 2 Bi at 2.02–2.55 Å, 1 In at 2.06 Å
O ×2 at 0.5744 0.6094 0.5357; neighbours 3 Bi at 2.21–2.86 Å, 2 In at 2.23–2.25 Å
O ×2 at 0.6538 0.4871 0.7234; neighbours 2 In at 2.12–2.19 Å, 2 Bi at 2.14–2.80 Å
O ×2 at 0.8540 0.6173 0.1332; neighbours 1 In at 2.05 Å, 2 Bi at 2.09–2.22 Å
O ×2 at 0.9104 0.3900 0.3268; neighbours 2 In at 2.09–2.14 Å, 2 Bi at 2.21–2.47 Å
O ×2 at 0.7728 0.0851 0.5906; neighbours 2 Bi at 2.09–2.55 Å, 2 In at 2.26 Å
O ×2 at 0.8327 0.9001 0.7850; neighbours 2 Bi at 2.17–2.43 Å, 2 In at 2.24–2.35 Å
O ×2 at 0.9014 0.0434 0.0496; neighbours 1 In at 2.17 Å, 3 Bi at 2.22–2.79 Å
O ×2 at 0.0668 0.0678 0.4628; neighbours 3 Bi at 2.12–2.91 Å, 2 In at 2.19–2.41 Å
O ×2 at 0.0207 0.9608 0.2607; neighbours 2 In at 2.14–2.17 Å, 2 Bi at 2.26–2.31 Å
Volume 147.6 Å³ per formula unit, formation energy -14.63 eV per formula unit

### InBi2TaO7
Space group Cc (No. 9), 44 atoms in the conventional cell
Cell: a = 10.832 Å, b = 10.608 Å, c = 7.623 Å, β = 134.22 °
Ta ×4 at 0.7485 0.2415 0.9972; neighbours 6 O at 1.87–2.16 Å
In ×4 at 0.0084 0.0004 0.0094; neighbours 6 O at 2.11–2.19 Å
Bi ×4 at 0.4412 0.9995 0.9366; neighbours 6 O at 2.12–2.92 Å
Bi ×4 at 0.2799 0.2850 0.0144; neighbours 5 O at 2.12–2.81 Å
O ×4 at 0.4401 0.1228 0.1715; neighbours 4 Bi at 2.12–2.81 Å
O ×4 at 0.5128 0.1960 0.7675; neighbours 2 Ta at 1.89–2.16 Å, 2 Bi at 2.83–2.92 Å
O ×4 at 0.4938 0.5911 0.7465; neighbours 1 Bi at 2.12 Å, 2 In at 2.13–2.15 Å
O ×4 at 0.3114 0.3725 0.3841; neighbours 1 Ta at 1.87 Å, 1 In at 2.11 Å, 1 Bi at 2.75 Å
O ×4 at 0.2258 0.8875 0.1544; neighbours 1 Ta at 2.08 Å, 1 Bi at 2.12 Å, 1 In at 2.14 Å
O ×4 at 0.8099 0.8572 0.7695; neighbours 1 Ta at 1.98 Å, 1 In at 2.19 Å, 1 Bi at 2.24 Å
O ×4 at 0.2280 0.8811 0.7988; neighbours 1 Ta at 2.02 Å, 1 Bi at 2.15 Å, 1 In at 2.19 Å
Volume 156.9 Å³ per formula unit, formation energy -22.00 eV per formula unit

### InBi3Ta4O16
Space group P1 (No. 1), 24 atoms in the conventional cell
Cell: a = 5.447 Å, b = 7.601 Å, c = 7.684 Å, α = 101.57 °, β = 90.82 °, γ = 92.38 °
Ta ×1 at 0.7473 0.6757 0.8155; neighbours 6 O at 1.88–2.05 Å
Ta ×1 at 0.2400 0.3210 0.1769; neighbours 6 O at 1.91–2.09 Å
Ta ×1 at 0.2218 0.3419 0.6831; neighbours 6 O at 1.87–2.19 Å
Ta ×1 at 0.7777 0.6517 0.3147; neighbours 6 O at 1.87–2.15 Å
In ×1 at 0.7145 0.1740 0.8688; neighbours 6 O at 2.10–2.42 Å
Bi ×1 at 0.2780 0.8229 0.1184; neighbours 7 O at 2.16–2.86 Å
Bi ×1 at 0.2394 0.8782 0.6326; neighbours 8 O at 2.19–2.86 Å
Bi ×1 at 0.7417 0.1163 0.3805; neighbours 7 O at 2.24–2.73 Å
O ×1 at 0.0896 0.5545 0.2202; neighbours 2 Ta at 1.95–1.97 Å, 1 Bi at 2.51 Å
O ×1 at 0.9152 0.4377 0.7932; neighbours 2 Ta at 1.98–2.04 Å, 1 In at 2.42 Å
O ×1 at 0.5437 0.8449 0.3686; neighbours 1 Ta at 1.97 Å, 3 Bi at 2.27–2.62 Å
O ×1 at 0.4801 0.1622 0.6309; neighbours 1 Ta at 1.99 Å, 1 In at 2.20 Å, 2 Bi at 2.39–2.48 Å
O ×1 at 0.6963 0.6670 0.0548; neighbours 2 Ta at 1.88–2.07 Å, 1 Bi at 2.62 Å
O ×1 at 0.3673 0.3187 0.9441; neighbours 2 Ta at 1.92–2.19 Å, 1 In at 2.25 Å
O ×1 at 0.5613 0.4506 0.2890; neighbours 2 Ta at 1.87–2.06 Å
O ×1 at 0.4236 0.5580 0.7167; neighbours 2 Ta at 1.91–2.01 Å, 1 Bi at 2.86 Å
O ×1 at 0.5615 0.9029 0.8320; neighbours 1 Ta at 2.02 Å, 1 In at 2.15 Å, 2 Bi at 2.29–2.86 Å
O ×1 at 0.4159 0.1011 0.1887; neighbours 1 Ta at 1.98 Å, 2 Bi at 2.17–2.27 Å
O ×1 at 0.0001 0.8926 0.3148; neighbours 1 Ta at 2.15 Å, 3 Bi at 2.16–2.78 Å
O ×1 at 0.0046 0.1094 0.6837; neighbours 1 Ta at 2.09 Å, 1 In at 2.15 Å, 2 Bi at 2.19–2.73 Å
O ×1 at 0.0393 0.8302 0.8709; neighbours 1 Ta at 1.93 Å, 2 Bi at 2.23–2.30 Å
O ×1 at 0.9333 0.1968 0.1006; neighbours 1 Ta at 1.91 Å, 1 In at 2.10 Å, 1 Bi at 2.57 Å
O ×1 at 0.8586 0.6699 0.5602; neighbours 2 Ta at 1.91–2.05 Å, 1 Bi at 2.54 Å
O ×1 at 0.1492 0.3218 0.4410; neighbours 2 Ta at 1.87–2.09 Å, 1 Bi at 2.64 Å
Volume 311.3 Å³ per formula unit, formation energy -57.70 eV per formula unit

### Pb4In2Bi4S13
Space group Pbam (No. 55), 92 atoms in the conventional cell
Cell: a = 21.354 Å, b = 26.569 Å, c = 3.960 Å
In ×4 at 0.2246 0.1637 0.0000; neighbours 4 S at 2.44–2.47 Å
In ×2 at 0.0000 0.0000 0.0000; neighbours 6 S at 2.54–2.69 Å
In ×2 at 0.5000 0.0000 0.0000; neighbours 6 S at 2.51–2.69 Å
Bi ×4 at 0.8809 0.4187 0.5000; neighbours 6 S at 2.67–3.05 Å
Bi ×4 at 0.8472 0.9744 0.5000; neighbours 6 S at 2.72–2.95 Å
Bi ×4 at 0.3603 0.3893 0.0000; neighbours 6 S at 2.64–3.09 Å
Bi ×4 at 0.4771 0.8448 0.0000; neighbours 6 S at 2.64–3.07 Å
Pb ×4 at 0.5379 0.3409 0.5000; neighbours 7 S at 2.87–3.20 Å
Pb ×4 at 0.8235 0.7214 0.5000; neighbours 8 S at 2.95–3.25 Å
Pb ×4 at 0.3120 0.9296 0.5000; neighbours 7 S at 2.85–3.19 Å
Pb ×4 at 0.8784 0.2543 0.5000; neighbours 8 S at 2.92–3.42 Å
S ×4 at 0.0623 0.9536 0.5000; neighbours 2 In at 2.69 Å, 3 Bi at 2.72–3.09 Å
S ×4 at 0.0770 0.0727 0.0000; neighbours 1 In at 2.54 Å, 2 Bi at 2.85 Å, 2 Pb at 3.14 Å
S ×4 at 0.0620 0.8106 0.0000; neighbours 1 Bi at 2.67 Å, 4 Pb at 2.92–3.02 Å
S ×4 at 0.4758 0.7790 0.5000; neighbours 2 Bi at 2.64 Å, 3 Pb at 3.18–3.25 Å
S ×4 at 0.8808 0.7982 0.0000; neighbours 1 In at 2.47 Å, 4 Pb at 2.87–3.10 Å
S ×4 at 0.8906 0.3456 0.0000; neighbours 3 Bi at 2.78–2.83 Å, 2 Pb at 3.14 Å
S ×4 at 0.7783 0.0213 0.0000; neighbours 3 Bi at 2.76–2.95 Å, 2 Pb at 3.05 Å
S ×4 at 0.2087 0.8536 0.5000; neighbours 2 Bi at 2.64 Å, 3 Pb at 2.99–3.42 Å
S ×4 at 0.7573 0.8902 0.5000; neighbours 2 In at 2.47 Å, 2 Bi at 2.95–3.05 Å
S ×4 at 0.6175 0.9954 0.0000; neighbours 1 In at 2.51 Å, 2 Bi at 2.84 Å, 2 Pb at 3.19 Å
S ×4 at 0.8489 0.6417 0.0000; neighbours 1 Bi at 2.76 Å, 4 Pb at 2.85–2.95 Å
S ×4 at 0.7264 0.7535 0.0000; neighbours 1 In at 2.44 Å, 4 Pb at 2.99 Å
S ×4 at 0.4951 0.9318 0.5000; neighbours 3 Bi at 2.67–3.07 Å, 2 In at 2.69 Å
Volume 561.6 Å³ per formula unit, formation energy -10.70 eV per formula unit

### InBiS3
Space group P2_1/m (No. 11), 10 atoms in the conventional cell
Cell: a = 6.473 Å, b = 3.863 Å, c = 9.746 Å, β = 93.26 °
In ×2 at 0.7423 0.7500 0.9917; neighbours 6 S at 2.59–2.70 Å
Bi ×2 at 0.1094 0.7500 0.3522; neighbours 6 S at 2.69–2.96 Å
S ×2 at 0.2547 0.2500 0.5240; neighbours 3 Bi at 2.69–2.71 Å
S ×2 at 0.0706 0.7500 0.8520; neighbours 3 In at 2.59–2.70 Å, 2 Bi at 2.96 Å
S ×2 at 0.4315 0.7500 0.1485; neighbours 3 In at 2.59 Å, 1 Bi at 2.96 Å
Volume 121.7 Å³ per formula unit, formation energy -2.44 eV per formula unit

---

Crystal structures of InBi (±1.3 kJ/mol)

1) F-43m, 74.0 Å³ per formula unit, energy above the lowest 2.8 kJ/mol; a = 6.665 Å
   In (0.750, 0.250, 0.750): 4 Bi at 2.89 Å
   Bi (0.000, 0.000, 0.000): 4 In at 2.89 Å

2) P4/mmm, 58.0 Å³ per formula unit, energy above the lowest 8.0 kJ/mol; a = 3.408 Å, c = 4.992 Å
   In (0.000, 0.000, 0.500): 4 In at 3.41 Å, 8 Bi at 3.47 Å
   Bi (0.500, 0.500, 0.000): 4 Bi at 3.41 Å, 8 In at 3.47 Å

3) P4/nmm, 59.1 Å³ per formula unit, energy above the lowest 0.0 kJ/mol; a = 4.984 Å, c = 4.757 Å; origin choice 2
   In (0.750, 0.250, 0.000): 4 Bi at 3.10 Å, 4 In at 3.52 Å
   Bi (0.250, 0.250, 0.612): 4 In at 3.10 Å, 4 Bi at 3.68 Å

---

Crystal structures of InCN2 (±7 meV/atom)

a) R-3m, 56.9 Å³ per formula unit, energy above the lowest 130 meV/atom; a = 3.644 Å, c = 14.835 Å
   In (0.667, 0.333, 0.333): 6 N at 2.44 Å
   C (0.000, 0.000, 0.500): 2 N at 1.24 Å
   N (0.000, 0.000, 0.416): 1 C at 1.24 Å, 3 In at 2.44 Å
b) P-3m1, 57.3 Å³ per formula unit, energy above the lowest 0 meV/atom; a = 3.450 Å, c = 11.113 Å
   In (0.000, 0.000, 0.500): 6 N at 2.27 Å
   In (0.000, 0.000, 0.000): 6 N at 2.81 Å
   C (0.667, 0.333, 0.715): 2 N at 1.18–1.30 Å
   N (0.667, 0.333, 0.598): 1 C at 1.30 Å, 3 In at 2.27 Å
   N (0.333, 0.667, 0.179): 1 C at 1.18 Å, 3 In at 2.81 Å

---

Q2InC in P6_3/mmc (No. 194): Q = V, Nb and Ta (±5 kJ/mol per atom)

compound,a (Å),c (Å),volume per formula unit (Å³),Q–C distance (Å),formation energy from the elements (kJ/mol)
V2InC,3.006,13.469,52.7,2.04,-164
Nb2InC,3.173,14.246,62.1,2.18,-218
Ta2InC,3.145,14.290,61.2,2.18,-205